Reactions of solids, 0 K (computed)

3 BeCl2 + Al2O3 = 3 BeO + 2 AlCl3   -0.69 ± 0.2 eV
3 CdO + 2 GdCl3 = 3 CdCl2 + Gd2O3   -2.28 ± 0.2 eV
CaCl2 + ZnO = CaO + ZnCl2   1.01 ± 0.08 eV
La2O3 + Lu2S3 = La2S3 + Lu2O3   -2.06 ± 0.2 eV
6 AgI + Cd3N2 = 2 Ag3N + 3 CdI2   1.72 ± 0.6 eV
2 CsI + MgSe = Cs2Se + MgI2   2.58 ± 0.18 eV
3 LiF + LuI3 = 3 LiI + LuF3   -0.85 ± 0.07 eV
6 AgI + Nd2Te3 = 3 Ag2Te + 2 NdI3   -0.85 ± 0.5 eV


3 CaBr2 + 2 AlI3 = 3 CaI2 + 2 AlBr3   15 ± 12 kJ/mol
2 CaF2 + ZrBr4 = 2 CaBr2 + ZrF4   -100 ± 8 kJ/mol
2 CsBr + BaTe = Cs2Te + BaBr2   104 ± 17 kJ/mol
Ag2O + MgCl2 = 2 AgCl + MgO   -180 ± 10 kJ/mol
3 Rb2Te + 2 NdF3 = 6 RbF + Nd2Te3   240 ± 50 kJ/mol
2 K3N + 3 BeO = 3 K2O + Be3N2   -191 ± 50 kJ/mol
6 LiF + Sr3N2 = 2 Li3N + 3 SrF2   -26 ± 60 kJ/mol
3 ZnBr2 + La2Se3 = 3 ZnSe + 2 LaBr3   -232 ± 40 kJ/mol
3 MgSe + 2 AlI3 = 3 MgI2 + Al2Se3   -124 ± 40 kJ/mol
2 BeI2 + HfCl4 = 2 BeCl2 + HfI4   -75 ± 8 kJ/mol


3 CdO + La2Te3 ⟶ 3 CdTe + La2O3   -107 ± 8 kcal/mol
Cs2Te + CdCl2 ⟶ 2 CsCl + CdTe   -58 ± 4 kcal/mol
3 BeBr2 + 2 AlCl3 ⟶ 3 BeCl2 + 2 AlBr3   -3 ± 3 kcal/mol
3 CdSe + 2 GdBr3 ⟶ 3 CdBr2 + Gd2Se3   23 ± 10 kcal/mol
6 RbBr + La2S3 ⟶ 3 Rb2S + 2 LaBr3   170 ± 9 kcal/mol
2 Na2O + ZrBr4 ⟶ 4 NaBr + ZrO2   -238 ± 4 kcal/mol
3 MgO + 2 LuF3 ⟶ 3 MgF2 + Lu2O3   -29 ± 5 kcal/mol
LaI3 + NdBr3 ⟶ LaBr3 + NdI3   9 ± 1.3 kcal/mol